## Crystal structures (calculated, machine-learned potential, ±0.05 eV per atom)

### ZrPdSi
Space group F-43m (No. 216), 12 atoms in the conventional cell
Cell: a = 6.037 Å
Zr ×4; neighbours 4 Pd at 2.61 Å, 6 Si at 3.02 Å, 12 Zr at 4.27 Å
Si ×4; neighbours 4 Pd at 2.61 Å, 6 Zr at 3.02 Å
Pd ×4; neighbours 4 Zr at 2.61 Å, 4 Si at 2.61 Å
Volume 55.0 Å³ per formula unit, formation energy -2.36 eV per formula unit

### NaMgF3
Space group Pm-3m (No. 221), 5 atoms in the conventional cell
Cell: a = 3.871 Å
Na ×1; neighbours 12 F at 2.74 Å
Mg ×1; neighbours 6 F at 1.94 Å
F ×3; neighbours 2 Mg at 1.94 Å, 4 Na at 2.74 Å
Volume 58.0 Å³ per formula unit, formation energy -17.55 eV per formula unit


### K4Fe2O7
Space group P2_1 (No. 4), 78 atoms in the conventional cell
Cell: a = 5.994 Å, b = 22.810 Å, c = 10.172 Å, β = 90.69 °
K ×2; neighbours 7 O at 2.63–2.90 Å
K ×2; neighbours 8 O at 2.75–3.31 Å
K ×2; neighbours 7 O at 2.75–3.08 Å
K ×2; neighbours 6 O at 2.62–2.97 Å
K ×2; neighbours 7 O at 2.59–3.03 Å
K ×2; neighbours 8 O at 2.71–3.36 Å
K ×2; neighbours 9 O at 2.77–3.33 Å
K ×2; neighbours 7 O at 2.64–2.98 Å
K ×2; neighbours 6 O at 2.62–2.82 Å
K ×2; neighbours 7 O at 2.71–3.29 Å
K ×2; neighbours 9 O at 2.78–3.48 Å
K ×2; neighbours 6 O at 2.61–2.77 Å
Fe ×2; neighbours 3 O at 1.64 Å
Fe ×2; neighbours 4 O at 1.65 Å
Fe ×2; neighbours 3 O at 1.64 Å
Fe ×2; neighbours 3 O at 1.64 Å
Fe ×2; neighbours 4 O at 1.65 Å
Fe ×2; neighbours 4 O at 1.65–1.67 Å
O ×2; neighbours 1 Fe at 1.66 Å, 3 K at 2.74–2.87 Å
O ×2; neighbours 1 Fe at 1.66 Å, 3 K at 2.62–2.75 Å
O ×2; neighbours 1 Fe at 1.66 Å, 5 K at 2.68–3.11 Å
O ×2; neighbours 1 Fe at 1.65 Å, 5 K at 2.72–3.08 Å
O ×2; neighbours 1 Fe at 1.64 Å, 4 K at 2.63–2.91 Å
O ×2; neighbours 1 Fe at 1.64 Å, 4 K at 2.65–2.92 Å
O ×2; neighbours 1 Fe at 1.65 Å, 4 K at 2.70–3.31 Å
O ×2; neighbours 1 Fe at 1.64 Å, 4 K at 2.62–3.13 Å
O ×2; neighbours 1 Fe at 1.64 Å, 4 K at 2.64–3.11 Å
O ×2; neighbours 1 Fe at 1.65 Å, 5 K at 2.73–3.21 Å
O ×2; neighbours 1 Fe at 1.65 Å, 5 K at 2.68–3.29 Å
O ×2; neighbours 1 Fe at 1.64 Å, 4 K at 2.59–3.36 Å
O ×2; neighbours 1 Fe at 1.64 Å, 4 K at 2.63–3.33 Å
O ×2; neighbours 1 Fe at 1.65 Å, 4 K at 2.76–3.23 Å
O ×2; neighbours 1 Fe at 1.65 Å, 3 K at 2.70–2.88 Å
O ×2; neighbours 1 Fe at 1.66 Å, 4 K at 2.61–3.26 Å
O ×2; neighbours 1 Fe at 1.67 Å, 5 K at 2.79–3.08 Å
O ×2; neighbours 1 Fe at 1.67 Å, 5 K at 2.69–3.02 Å
O ×2; neighbours 1 Fe at 1.66 Å, 4 K at 2.68–3.48 Å
O ×2; neighbours 1 Fe at 1.66 Å, 4 K at 2.62–3.29 Å
O ×2; neighbours 1 Fe at 1.66 Å, 4 K at 2.77–3.00 Å
Volume 231.8 Å³ per formula unit, formation energy -19.46 eV per formula unit

### BaBO3
Space group Cm (No. 8), 10 atoms in the conventional cell
Cell: a = 6.764 Å, b = 5.106 Å, c = 4.771 Å, β = 106.93 °
Ba ×2; neighbours 9 O at 2.68–3.16 Å
B ×2; neighbours 3 O at 1.33–1.37 Å
O ×2; neighbours 1 B at 1.33 Å, 3 Ba at 2.68–2.79 Å
O ×4; neighbours 1 B at 1.37 Å, 3 Ba at 2.71–3.16 Å
Volume 78.8 Å³ per formula unit, formation energy -12.79 eV per formula unit

### MgZrN2
Space group I4_1/amd (No. 141), 16 atoms in the conventional cell
Cell: a = 4.446 Å, c = 9.169 Å
Mg ×4; neighbours 6 N at 2.22–2.38 Å
Zr ×4; neighbours 6 N at 2.20–2.22 Å
N ×8; neighbours 3 Zr at 2.20–2.22 Å, 3 Mg at 2.22–2.38 Å
Volume 45.3 Å³ per formula unit, formation energy -6.16 eV per formula unit
Same arrangement of atoms: YbPrO2, TiNbN2, LiNdSe2, YbNdO2